# Relaxed crystal structures (computed, ±0.05 eV/atom)

### MgAl2O4
Space group Fd-3m (No. 227), 56 atoms in the conventional cell
Cell: a = 8.056 Å
Mg ×8; neighbours 4 O at 1.93 Å
Al ×16; neighbours 6 O at 1.91 Å
O ×32; neighbours 3 Al at 1.91 Å, 1 Mg at 1.93 Å
Volume 65.4 Å³ per formula unit, formation energy -3.428 eV/atom

---

### Pb3Mn2N4
Space group Pnna (No. 52), 36 atoms in the conventional cell
Cell: a = 6.371 Å, b = 8.404 Å, c = 11.613 Å
Mn ×4; neighbours 4 N at 1.83–1.84 Å, 2 Mn at 2.46 Å
Mn ×4; neighbours 4 N at 1.81–1.89 Å, 2 Mn at 2.46 Å
Pb ×8; neighbours 3 N at 2.31–3.02 Å
Pb ×4; neighbours 2 N at 2.38 Å
N ×8; neighbours 2 Mn at 1.81–1.84 Å, 2 Pb at 2.31–3.02 Å
N ×8; neighbours 2 Mn at 1.83–1.89 Å, 2 Pb at 2.36–2.38 Å
Volume 155.4 Å³ per formula unit, formation energy 0.387 eV/atom

---

### ZnPbVO5
Space group Pmn2_1 (No. 31), 32 atoms in the conventional cell
Cell: a = 6.173 Å, b = 5.885 Å, c = 13.675 Å
V ×2; neighbours 5 O at 1.64–2.00 Å
V ×2; neighbours 5 O at 1.64–1.91 Å
Zn ×2; neighbours 4 O at 1.87–2.08 Å
Zn ×2; neighbours 4 O at 1.90–2.05 Å
Pb ×2; neighbours 6 O at 2.17–2.23 Å
Pb ×2; neighbours 6 O at 2.25–3.09 Å
O ×4; neighbours 2 Zn at 1.87–1.90 Å, 1 Pb at 2.17 Å
O ×2; neighbours 2 V at 1.73–1.91 Å, 1 Zn at 2.03 Å
O ×2; neighbours 2 V at 1.82–2.00 Å, 1 Zn at 1.96 Å, 2 Pb at 3.09 Å
O ×2; neighbours 1 V at 1.64 Å, 1 Zn at 2.05 Å
O ×2; neighbours 1 V at 1.64 Å, 1 Zn at 2.08 Å
O ×4; neighbours 1 V at 1.87 Å, 2 Pb at 2.21–2.25 Å
O ×4; neighbours 1 V at 1.85 Å, 2 Pb at 2.23–2.30 Å
Volume 124.2 Å³ per formula unit, formation energy -1.664 eV/atom

---

### Sr20P12Br3O48F
Space group P-3 (No. 147), 84 atoms in the conventional cell
Cell: a = 9.851 Å, c = 14.337 Å
Sr ×2; neighbours 9 O at 2.57–2.84 Å
Sr ×2; neighbours 9 O at 2.54–2.95 Å
Sr ×2; neighbours 9 O at 2.59–2.75 Å
Sr ×2; neighbours 9 O at 2.55–2.84 Å
Sr ×6; neighbours 6 O at 2.40–2.85 Å, 2 Br at 3.12–3.15 Å
Sr ×6; neighbours 6 O at 2.45–2.85 Å, 1 F at 2.99 Å, 1 Br at 3.06 Å
P ×6; neighbours 4 O at 1.53 Å
P ×6; neighbours 4 O at 1.53 Å
Br ×2; neighbours 6 Sr at 3.06–3.15 Å
Br ×1; neighbours 6 Sr at 3.12 Å
O ×6; neighbours 1 P at 1.54 Å, 3 Sr at 2.57–2.85 Å
O ×6; neighbours 1 P at 1.54 Å, 3 Sr at 2.55–2.85 Å
O ×6; neighbours 1 P at 1.54 Å, 3 Sr at 2.51–2.84 Å
O ×6; neighbours 1 P at 1.54 Å, 3 Sr at 2.46–2.95 Å
O ×6; neighbours 1 P at 1.53 Å, 3 Sr at 2.56–2.84 Å
O ×6; neighbours 1 P at 1.53 Å, 3 Sr at 2.49–2.78 Å
O ×6; neighbours 1 P at 1.54 Å, 3 Sr at 2.40–2.57 Å
O ×6; neighbours 1 P at 1.54 Å, 3 Sr at 2.45–2.63 Å
F ×1; neighbours 6 Sr at 2.99 Å
Volume 1204.8 Å³ per formula unit, formation energy -3.277 eV/atom

---

### NiTiO3
Space group P1 (No. 1), 40 atoms in the conventional cell
Cell: a = 5.418 Å, b = 8.912 Å, c = 8.915 Å, α = 68.47 °, β = 84.94 °, γ = 85.07 °
Ti ×1; neighbours 6 O at 1.83–2.09 Å
Ti ×1; neighbours 6 O at 1.82–2.12 Å
Ti ×1; neighbours 6 O at 1.84–2.11 Å
Ti ×1; neighbours 6 O at 1.84–2.11 Å
Ti ×1; neighbours 6 O at 1.85–2.17 Å
Ti ×1; neighbours 6 O at 1.85–2.15 Å
Ti ×1; neighbours 6 O at 1.84–2.19 Å
Ti ×1; neighbours 6 O at 1.86–2.15 Å
Ni ×1; neighbours 6 O at 1.98–2.12 Å
Ni ×1; neighbours 6 O at 1.98–2.14 Å
Ni ×1; neighbours 6 O at 1.98–2.13 Å
Ni ×1; neighbours 6 O at 2.01–2.14 Å
Ni ×1; neighbours 6 O at 2.02–2.10 Å
Ni ×1; neighbours 6 O at 2.01–2.10 Å
Ni ×1; neighbours 6 O at 2.02–2.16 Å
Ni ×1; neighbours 6 O at 2.03–2.14 Å
O ×1; neighbours 3 Ti at 1.92–2.17 Å, 1 Ni at 2.14 Å
O ×1; neighbours 3 Ti at 1.93–2.19 Å, 1 Ni at 2.16 Å
O ×1; neighbours 2 Ti at 1.83–2.15 Å, 2 Ni at 2.01–2.08 Å
O ×1; neighbours 2 Ti at 1.85–2.12 Å, 2 Ni at 2.02–2.10 Å
O ×1; neighbours 2 Ti at 1.85–2.11 Å, 2 Ni at 2.04–2.11 Å
O ×1; neighbours 2 Ti at 1.87–2.07 Å, 2 Ni at 2.05–2.08 Å
O ×1; neighbours 1 Ti at 1.93 Å, 3 Ni at 1.98–2.02 Å
O ×1; neighbours 2 Ti at 1.86–2.09 Å, 2 Ni at 2.01–2.11 Å
O ×1; neighbours 1 Ti at 1.91 Å, 3 Ni at 1.98–2.03 Å
O ×1; neighbours 2 Ti at 1.87–2.09 Å, 2 Ni at 2.05–2.06 Å
O ×1; neighbours 2 Ti at 1.89–2.05 Å, 2 Ni at 2.04–2.10 Å
O ×1; neighbours 2 Ti at 1.84–2.09 Å, 2 Ni at 2.03–2.13 Å
O ×1; neighbours 2 Ti at 1.87–2.05 Å, 2 Ni at 2.04–2.12 Å
O ×1; neighbours 2 Ti at 1.84–2.10 Å, 2 Ni at 2.04–2.08 Å
O ×1; neighbours 2 Ti at 1.85–2.11 Å, 2 Ni at 2.01–2.09 Å
O ×1; neighbours 2 Ti at 1.86–2.05 Å, 2 Ni at 2.02–2.11 Å
O ×1; neighbours 2 Ti at 1.82–2.15 Å, 2 Ni at 2.02–2.14 Å
O ×1; neighbours 2 Ti at 1.87–2.03 Å, 2 Ni at 2.04–2.12 Å
O ×1; neighbours 2 Ti at 1.87–2.06 Å, 2 Ni at 2.03–2.11 Å
O ×1; neighbours 2 Ti at 1.86–2.10 Å, 2 Ni at 2.02–2.10 Å
O ×1; neighbours 2 Ti at 1.84–2.14 Å, 2 Ni at 2.02–2.09 Å
O ×1; neighbours 2 Ti at 1.94–1.97 Å, 2 Ni at 2.04–2.14 Å
O ×1; neighbours 2 Ti at 1.93–2.00 Å, 2 Ni at 2.04–2.13 Å
O ×1; neighbours 2 Ti at 1.85–2.09 Å, 2 Ni at 2.05–2.10 Å
Volume 49.8 Å³ per formula unit, formation energy -2.474 eV/atom

---

### Li6Co3Fe3O16
Space group Cm (No. 8), 56 atoms in the conventional cell
Cell: a = 9.663 Å, b = 5.590 Å, c = 9.657 Å, β = 90.46 °
Li ×2; neighbours 6 O at 2.05–2.26 Å
Li ×2; neighbours 4 O at 1.90–2.03 Å
Li ×2; neighbours 4 O at 1.79–1.87 Å
Li ×2; neighbours 4 O at 1.78–1.88 Å
Li ×2; neighbours 6 O at 2.00–2.31 Å
Li ×2; neighbours 4 O at 1.88–2.08 Å
Fe ×2; neighbours 6 O at 1.83–1.88 Å
Fe ×4; neighbours 6 O at 1.83–1.89 Å
Co ×4; neighbours 6 O at 1.83–1.91 Å
Co ×2; neighbours 6 O at 1.86–1.91 Å
O ×4; neighbours 1 Fe at 1.85 Å, 1 Co at 1.86 Å, 2 Li at 1.87–2.05 Å
O ×2; neighbours 2 Co at 1.83 Å, 2 Li at 1.88–2.26 Å
O ×2; neighbours 1 Fe at 1.87 Å, 2 Co at 1.91 Å, 1 Li at 2.03 Å
O ×2; neighbours 1 Li at 1.78 Å, 1 Fe at 1.88 Å, 2 Co at 1.89 Å
O ×2; neighbours 1 Li at 1.79 Å, 2 Fe at 1.89 Å, 1 Co at 1.89 Å
O ×4; neighbours 1 Fe at 1.83 Å, 1 Co at 1.88 Å, 2 Li at 1.89–2.22 Å
O ×2; neighbours 2 Co at 1.85 Å, 2 Li at 1.86–2.00 Å
O ×2; neighbours 2 Fe at 1.87 Å, 2 Li at 1.88–2.05 Å
O ×4; neighbours 1 Fe at 1.83 Å, 1 Co at 1.86 Å, 2 Li at 1.90–2.31 Å
O ×2; neighbours 2 Fe at 1.89 Å, 1 Co at 1.91 Å, 1 Li at 2.08 Å
O ×4; neighbours 1 Co at 1.86 Å, 2 Li at 1.87–2.01 Å, 1 Fe at 1.87 Å
O ×2; neighbours 2 Fe at 1.86 Å, 2 Li at 1.91–2.27 Å
Volume 260.8 Å³ per formula unit, formation energy -1.465 eV/atom

---

### W18O49
Space group P-1 (No. 2), 67 atoms in the conventional cell
Cell: a = 3.779 Å, b = 14.013 Å, c = 17.669 Å, α = 69.39 °, β = 89.98 °, γ = 89.98 °
W ×2; neighbours 6 O at 1.80–2.06 Å
W ×2; neighbours 7 O at 1.89–2.07 Å
W ×2; neighbours 6 O at 1.79–2.04 Å
W ×2; neighbours 6 O at 1.86–1.99 Å
W ×2; neighbours 6 O at 1.86–2.09 Å
W ×2; neighbours 6 O at 1.80–2.06 Å
W ×2; neighbours 6 O at 1.83–2.03 Å
W ×2; neighbours 6 O at 1.77–2.07 Å
W ×2; neighbours 6 O at 1.89–2.05 Å, 1 W at 2.64 Å
O ×2; neighbours 2 W at 1.84–1.94 Å
O ×2; neighbours 3 W at 2.01–2.09 Å
O ×2; neighbours 3 W at 2.02–2.06 Å
O ×2; neighbours 2 W at 1.89 Å
O ×2; neighbours 2 W at 1.87–1.92 Å
O ×2; neighbours 2 W at 1.87–1.91 Å
O ×2; neighbours 2 W at 1.77–2.03 Å
O ×2; neighbours 2 W at 1.80–1.98 Å
O ×2; neighbours 2 W at 1.80–1.99 Å
O ×2; neighbours 2 W at 1.83–1.94 Å
O ×2; neighbours 2 W at 1.82–1.88 Å
O ×2; neighbours 2 W at 1.87 Å
O ×2; neighbours 2 W at 1.79–1.94 Å
O ×2; neighbours 2 W at 1.81–2.01 Å
O ×2; neighbours 2 W at 1.86–1.88 Å
O ×2; neighbours 2 W at 1.87–1.91 Å
O ×2; neighbours 2 W at 1.89 Å
O ×2; neighbours 3 W at 1.99–2.07 Å
O ×2; neighbours 3 W at 2.01–2.07 Å
O ×2; neighbours 2 W at 1.82–1.92 Å
O ×2; neighbours 2 W at 1.89 Å
O ×2; neighbours 2 W at 1.89 Å
O ×2; neighbours 3 W at 1.99–2.04 Å
O ×2; neighbours 3 W at 2.04–2.06 Å
O ×1; neighbours 2 W at 1.86 Å
Volume 875.7 Å³ per formula unit, formation energy -2.181 eV/atom

---

### Mg6MoC
Space group Amm2 (No. 38), 16 atoms in the conventional cell
Cell: a = 3.180 Å, b = 9.852 Å, c = 10.875 Å
Mg ×4; neighbours 1 Mo at 2.79 Å, 8 Mg at 3.18–3.45 Å
Mg ×2; neighbours 10 Mg at 3.07–3.19 Å
Mg ×4; neighbours 1 C at 2.36 Å, 2 Mo at 2.86 Å, 8 Mg at 3.07–3.27 Å
Mg ×2; neighbours 1 C at 2.17 Å, 4 Mg at 3.15–3.18 Å, 2 Mo at 3.64 Å
Mo ×2; neighbours 2 C at 1.94 Å, 8 Mg at 2.79–3.64 Å, 2 Mo at 3.18 Å
C ×2; neighbours 2 Mo at 1.94 Å, 3 Mg at 2.17–2.36 Å
Volume 170.4 Å³ per formula unit, formation energy 0.319 eV/atom